## Solid-state reactions, energies at 0 K (computed)

4 YF3 + 3 HfBr4 -> 4 YBr3 + 3 HfF4
Formation energies (kcal/mol): YF3 -414.5; HfBr4 -169.4; YBr3 -199.3; HfF4 -463.9.
ΔE = 4×(-199.3) + 3×(-463.9) − 4×(-414.5) − 3×(-169.4) ≈ -23 ± 5 kcal/mol

3 NaF + GaN -> Na3N + GaF3
Formation energies (kcal/mol): NaF -137.7; GaN -31.5; Na3N 18.9; GaF3 -271.3.
ΔE = 1×(18.9) + 1×(-271.3) − 3×(-137.7) − 1×(-31.5) ≈ 192 ± 6 kcal/mol

MgTe + CdSe -> MgSe + CdTe
Formation energies (kcal/mol): MgTe -50; CdSe -35; MgSe -70; CdTe -25.
ΔE = 1×(-70) + 1×(-25) − 1×(-50) − 1×(-35) = -10 ± 3 kcal/mol

3 SrO + 2 GdN -> Sr3N2 + Gd2O3
Formation energies (kcal/mol): SrO -141.8; GdN -80.6; Sr3N2 -68.3; Gd2O3 -439.6.
ΔE = 1×(-68.3) + 1×(-439.6) − 3×(-141.8) − 2×(-80.6) ≈ 79 ± 8 kcal/mol

NaF + AgI -> NaI + AgF
Formation energies (kcal/mol): NaF -138; AgI -15; NaI -69; AgF -49.
ΔE = 1×(-69) + 1×(-49) − 1×(-138) − 1×(-15) = 35 ± 0.7 kcal/mol

MgCl2 + SrF2 -> MgF2 + SrCl2
Formation energies (kcal/mol): MgCl2 -154; SrF2 -294; MgF2 -269; SrCl2 -200.
ΔE = 1×(-269) + 1×(-200) − 1×(-154) − 1×(-294) = -21 ± 1 kcal/mol

3 CaTe + 2 LaCl3 -> 3 CaCl2 + La2Te3
Formation energies (kcal/mol): CaTe -87; LaCl3 -257; CaCl2 -191; La2Te3 -211.
ΔE = 3×(-191) + 1×(-211) − 3×(-87) − 2×(-257) = -9 ± 10 kcal/mol

2 MgTe + ZrF4 -> 2 MgF2 + ZrTe2
Formation energies (kcal/mol): MgTe -49.6; ZrF4 -458.6; MgF2 -269.4; ZrTe2 -71.0.
ΔE = 2×(-269.4) + 1×(-71.0) − 2×(-49.6) − 1×(-458.6) ≈ -52 ± 6 kcal/mol

3 ZnTe + 2 LaBr3 -> 3 ZnBr2 + La2Te3
Formation energies (kcal/mol): ZnTe -28; LaBr3 -212; ZnBr2 -77; La2Te3 -211.
ΔE = 3×(-77) + 1×(-211) − 3×(-28) − 2×(-212) = 66 ± 10 kcal/mol

3 MgSe + 2 LuF3 -> 3 MgF2 + Lu2Se3
Formation energies (kcal/mol): MgSe -70; LuF3 -402; MgF2 -269; Lu2Se3 -244.
ΔE = 3×(-269) + 1×(-244) − 3×(-70) − 2×(-402) = -37 ± 10 kcal/mol

* * *

## Bond lengths by coordination number

bond  neighbours  average length, median (Å)  average length, middle 80% (Å)  crystals  example
Y–F   6           2.15                        2.13–2.17                       56        K3YF6
Zr–F  6           2.01                        2.00–2.02                       63        PrZrF7
Nb–F  6           1.98                        1.89–2.10                       59        Cs2NbF6
Mo–F  6           2.03                        1.96–2.04                       62        ZnMoF5
Tc–F  6           1.93                        1.81–2.01                       8         TcF4
Ru–F  6           1.99                        1.85–2.01                       49        Rb2AuRuF6
Rh–F  6           1.96                        1.89–1.98                       55        AgRhF6
Pd–F  6           2.08                        1.90–2.17                       71        CdPdF6
Ag–F  6           2.37                        2.14–2.46                       140       K2AgIrF6
Cd–F  6           2.22                        2.20–2.25                       34        Be3Cd2N2F12

* * *

## Solid-state reactions, energies at 0 K

3 YF3 + 4 PbF2 = Pb4Y3F17
Formation energies (kJ/mol): YF3 -1734; PbF2 -672; Pb4Y3F17 -7947.
ΔE = 1×(-7947) − 3×(-1734) − 4×(-672) = -57 ± 17 kJ/mol

3 Na2S + ZnS = Na6ZnS4
Formation energies (kJ/mol): Na2S -371.7; ZnS -201.9; Na6ZnS4 -1339.6.
ΔE = 1×(-1339.6) − 3×(-371.7) − 1×(-201.9) ≈ -23 ± 20 kJ/mol

Al2Te3 + MnTe = MnAl2Te4
Formation energies (kJ/mol): Al2Te3 -273; MnTe -114; MnAl2Te4 -399.
ΔE = 1×(-399) − 1×(-273) − 1×(-114) = -12 ± 20 kJ/mol

P2O5 + As2O3 = 2 AsPO4
Formation energies (kJ/mol): P2O5 -1522; As2O3 -665; AsPO4 -1155.
ΔE = 2×(-1155) − 1×(-1522) − 1×(-665) = -123 ± 19 kJ/mol

P2O5 + 4 NiO = Ni4P2O9
Formation energies (kJ/mol): P2O5 -1521.9; NiO -237.3; Ni4P2O9 -2746.1.
ΔE = 1×(-2746.1) − 1×(-1521.9) − 4×(-237.3) ≈ -275 ± 20 kJ/mol

Nb2O5 + As2O3 = 2 NbAsO4
Formation energies (kJ/mol): Nb2O5 -1918.8; As2O3 -665.4; NbAsO4 -1271.8.
ΔE = 2×(-1271.8) − 1×(-1918.8) − 1×(-665.4) ≈ 41 ± 19 kJ/mol

* * *

## LiYF2 polymorphs (±3 kJ/mol)

A) P1, 63.0 Å³ per formula unit, energy above the lowest 11.1 kJ/mol; a = 6.563 Å, b = 6.787 Å, c = 6.812 Å, α = 62.6 °, β = 74.4 °, γ = 70.7 °
   Li: 1 to 3 F at 1.81–2.01 Å
   Y: 5 to 6 F at 2.22–2.63 Å
   F: 0 to 2 Li at 1.81–2.01 Å, 2 to 3 Y at 2.22–2.63 Å
B) I4_122, 66.7 Å³ per formula unit, energy above the lowest 0.0 kJ/mol; a = 7.262 Å, c = 10.120 Å
   Li: 4 F at 1.96–2.15 Å
   Y: 4 F at 2.29 Å
   F: 2 Li at 1.96–2.15 Å, 2 Y at 2.29 Å

* * *

## Bond lengths by coordination number

Y(III)–F: neighbours 6; average length, median 2.15 Å; average length, middle 80% 2.13–2.17 Å; crystals 27; example K3YF6. Nb(III)–F: neighbours 6; average length, median 2.09 Å; average length, middle 80% 2.08–2.10 Å; crystals 23; example Li3NbF6. Mo(III)–F: neighbours 6; average length, median 2.04 Å; average length, middle 80% 2.03–2.05 Å; crystals 31; example K2NaMoF6. Ru(III)–F: neighbours 6; average length, median 2.00 Å; average length, middle 80% 1.99–2.01 Å; crystals 21; example Li3RuF6. Rh(III)–F: neighbours 6; average length, median 1.97 Å; average length, middle 80% 1.96–1.97 Å; crystals 21; example Rb2AgRhF6. Ag(III)–F: neighbours 6; average length, median 2.04 Å; average length, middle 80% 2.03–2.05 Å; crystals 7; example AgBaMgF7.

* * *

## Lowest-energy products of mixtures of solids, 0 K

YF3 + TiF4: no products of lower energy found

IrS2 + Ga2S3: no products of lower energy found

BaTe + Hg: no products of lower energy found

SrF2 + MoF6: no products of lower energy found

Gd2Se3 + Ir: no products of lower energy found

ZnO + 2 EuO -> Zn + Eu2O3
Formation energies (eV): ZnO -3.65; EuO -6.18; Zn 0.00; Eu2O3 -17.28.
ΔE = 1×(0.00) + 1×(-17.28) − 1×(-3.65) − 2×(-6.18) = -1.27 ± 0.12 eV

3 Hg2F2 + 2 Y -> 6 Hg + 2 YF3
Formation energies (eV): Hg2F2 -5.059; Y 0.000; Hg 0.000; YF3 -17.974.
ΔE = 6×(0.000) + 2×(-17.974) − 3×(-5.059) − 2×(0.000) ≈ -20.77 ± 0.3 eV

SnI2 + ZnI2: no products of lower energy found

MoCl6 + WCl6: no products of lower energy found

3 Ag2S + 2 Ho -> 6 Ag + Ho2S3
Formation energies (eV): Ag2S -0.31; Ho 0.00; Ag 0.00; Ho2S3 -11.97.
ΔE = 6×(0.00) + 1×(-11.97) − 3×(-0.31) − 2×(0.00) = -11.04 ± 0.4 eV

* * *

## YFe3 polymorphs (±0.6 kcal/mol)

1) R-3m, 62.0 Å³ per formula unit, relative energy 0.0 kcal/mol
   Y: 12 Fe at 2.97–3.08 Å, 4 Y at 3.21–3.46 Å
   Y: 18 Fe at 2.97–3.24 Å, 2 Y at 3.46 Å
   Fe: 7 Fe at 2.46–2.58 Å, 5 Y at 2.97–3.24 Å
   Fe: 9 Fe at 2.46–2.97 Å, 3 Y at 2.97 Å
   Fe: 6 Fe at 2.56 Å, 6 Y at 3.03 Å
2) P6_3/mmc, 62.0 Å³ per formula unit, relative energy 0.1 kcal/mol
   Y: 12 Fe at 2.97–3.08 Å, 4 Y at 3.21–3.46 Å
   Y: 18 Fe at 2.97–3.24 Å, 2 Y at 3.46 Å
   Fe: 7 Fe at 2.47–2.57 Å, 5 Y at 2.97–3.24 Å
   Fe: 9 Fe at 2.47–2.97 Å, 3 Y at 2.97 Å
   Fe: 9 Fe at 2.47–2.97 Å, 3 Y at 2.97 Å
   Fe: 6 Fe at 2.56 Å, 6 Y at 3.03 Å

* * *

## YFeO3 polymorphs (±7 meV/atom)

A) Pnma, 55.5 Å³ per formula unit, relative energy 0 meV/atom; a = 5.584 Å, b = 7.564 Å, c = 5.255 Å
   Y (0.929, 0.250, 0.519): 9 O at 2.23–3.18 Å
   Fe (0.500, 0.000, 0.500): 6 O at 1.99–2.02 Å
   O (0.305, 0.943, 0.191): 2 Fe at 2.00–2.02 Å, 3 Y at 2.27–2.66 Å
   O (0.460, 0.750, 0.612): 2 Fe at 1.99 Å, 3 Y at 2.23–3.18 Å
B) P6_3/mmc, 62.1 Å³ per formula unit, relative energy 43 meV/atom; a = 3.512 Å, c = 11.628 Å
   Y (0.000, 0.000, 0.000): 8 O at 2.26–2.91 Å
   Fe (0.667, 0.333, 0.250): 5 O at 1.91–2.03 Å
   O (0.000, 0.000, 0.750): 3 Fe at 2.03 Å, 2 Y at 2.91 Å
   O (0.333, 0.667, 0.914): 1 Fe at 1.91 Å, 3 Y at 2.26 Å
C) Amm2, 71.9 Å³ per formula unit, relative energy 140 meV/atom; a = 3.523 Å, b = 3.995 Å, c = 10.213 Å
   Y (0.500, 0.000, 0.343): 6 O at 2.21–2.29 Å
   Fe (0.000, 0.500, 0.528): 5 O at 1.83–2.04 Å
   O (0.000, 0.000, 0.486): 2 Fe at 2.04 Å, 2 Y at 2.29 Å
   O (0.500, 0.500, 0.435): 2 Fe at 2.00 Å, 2 Y at 2.21 Å
   O (0.000, 0.500, 0.707): 1 Fe at 1.83 Å, 2 Y at 2.24 Å
D) P6_3cm, 61.7 Å³ per formula unit, relative energy 25 meV/atom; a = 6.049 Å, c = 11.673 Å
   Y (0.333, 0.667, 0.734): 7 O at 2.25–2.51 Å
   Y (0.000, 0.000, 0.276): 7 O at 2.26–2.37 Å
   Fe (0.000, 0.334, 0.001): 5 O at 1.91–2.04 Å
   O (0.333, 0.667, 0.519): 3 Fe at 2.03 Å, 1 Y at 2.51 Å
   O (0.000, 0.000, 0.479): 3 Fe at 2.04 Å, 1 Y at 2.37 Å
   O (0.000, 0.640, 0.338): 1 Fe at 1.91 Å, 3 Y at 2.29 Å
   O (0.000, 0.693, 0.665): 1 Fe at 1.92 Å, 3 Y at 2.25 Å

* * *

## Crystal structures (±0.05 eV/atom)

Y2FeSi2
Space group C2/m (No. 12), 20 atoms in the conventional cell
Cell: a = 10.499 Å, b = 4.125 Å, c = 9.947 Å, β = 118.80 °
Y ×4 at 0.5012 0.5000 0.1729; neighbours 7 Si at 2.88–3.29 Å, 4 Fe at 2.97–3.09 Å, 7 Y at 3.43–4.12 Å
Y ×4 at 0.8122 0.0000 0.3913; neighbours 6 Si at 2.86–3.17 Å, 2 Fe at 3.21 Å, 9 Y at 3.47–4.12 Å
Fe ×4 at 0.2285 0.5000 0.8742; neighbours 4 Si at 2.34–2.50 Å, 6 Y at 2.97–3.21 Å, 2 Fe at 3.10 Å
Si ×4 at 0.6515 0.0000 0.0636; neighbours 3 Fe at 2.34–2.38 Å, 6 Y at 2.86–3.29 Å
Si ×4 at 0.5032 0.0000 0.3754; neighbours 1 Fe at 2.50 Å, 1 Si at 2.51 Å, 7 Y at 2.88–3.17 Å
Volume 94.4 Å³ per formula unit, formation energy -0.756 eV/atom

Y4Fe29Si5
Space group P-1 (No. 2), 38 atoms in the conventional cell
Cell: a = 6.387 Å, b = 6.395 Å, c = 12.774 Å, α = 83.26 °, β = 81.67 °, γ = 83.29 °
Y ×2 at 0.3458 0.3399 0.6751; neighbours 18 Fe at 2.91–3.36 Å, 1 Si at 3.02 Å, 1 Y at 3.83 Å
Y ×2 at 0.3561 0.3285 0.1758; neighbours 17 Fe at 2.89–3.25 Å, 2 Si at 3.06–3.43 Å, 1 Y at 3.83 Å
Fe ×2 at 0.3186 0.6781 0.0066; neighbours 2 Si at 2.46–2.74 Å, 8 Fe at 2.46–3.05 Å, 2 Y at 2.89–2.94 Å
Fe ×2 at 0.3113 0.6864 0.5043; neighbours 9 Fe at 2.44–3.18 Å, 2 Si at 2.91–2.97 Å, 2 Y at 2.93 Å
Fe ×2 at 0.9843 0.3256 0.8416; neighbours 2 Si at 2.44–2.75 Å, 8 Fe at 2.46–3.12 Å, 2 Y at 2.91–2.93 Å
Fe ×2 at 0.9939 0.3100 0.3432; neighbours 9 Fe at 2.45–3.12 Å, 2 Si at 2.89–2.97 Å, 2 Y at 2.92–2.94 Å
Fe ×2 at 0.7240 0.0031 0.6368; neighbours 8 Fe at 2.42–2.69 Å, 2 Si at 2.61 Å, 2 Y at 3.03–3.07 Å
Fe ×2 at 0.7358 0.9971 0.1333; neighbours 8 Fe at 2.43–2.72 Å, 2 Si at 2.55 Å, 2 Y at 3.06–3.09 Å
Fe ×2 at 0.6637 0.6631 0.5778; neighbours 8 Fe at 2.41–2.57 Å, 1 Si at 2.55 Å, 3 Y at 3.10–3.24 Å
Fe ×2 at 0.6722 0.6624 0.0748; neighbours 2 Si at 2.35–2.65 Å, 7 Fe at 2.44–2.59 Å, 3 Y at 3.15–3.23 Å
Fe ×2 at 0.1471 0.6678 0.8351; neighbours 2 Si at 2.37–2.62 Å, 7 Fe at 2.45–2.60 Å, 3 Y at 3.13–3.23 Å
Fe ×2 at 0.1578 0.6573 0.3328; neighbours 8 Fe at 2.39–2.56 Å, 1 Si at 2.57 Å, 3 Y at 3.11–3.23 Å
Fe ×2 at 0.6442 0.1626 0.8245; neighbours 8 Fe at 2.45–2.70 Å, 1 Si at 2.50 Å, 3 Y at 2.93–3.25 Å
Fe ×2 at 0.6570 0.1510 0.3262; neighbours 8 Fe at 2.44–2.72 Å, 1 Si at 2.63 Å, 3 Y at 2.95–3.25 Å
Fe ×2 at 0.9965 0.0060 0.7497; neighbours 8 Fe at 2.42–2.46 Å, 2 Si at 2.46–2.54 Å, 2 Y at 3.24–3.25 Å
Fe ×1 at 0.5000 0.0000 0.0000; neighbours 8 Fe at 2.43–2.46 Å, 2 Si at 2.45 Å, 2 Y at 3.22 Å
Fe ×1 at 0.5000 0.0000 0.5000; neighbours 8 Fe at 2.42–2.45 Å, 2 Si at 2.56 Å, 2 Y at 3.27 Å
Fe ×1 at 0.0000 0.5000 0.5000; neighbours 8 Fe at 2.39–2.47 Å, 2 Si at 2.60 Å, 2 Y at 3.36 Å
Si ×1 at 0.0000 0.5000 0.0000; neighbours 8 Fe at 2.35–2.46 Å, 2 Y at 3.43 Å
Si ×2 at 0.1020 0.0995 0.5514; neighbours 1 Si at 2.51 Å, 12 Fe at 2.54–2.97 Å, 1 Y at 3.02 Å
Si ×2 at 0.1172 0.0617 0.0585; neighbours 9 Fe at 2.45–2.75 Å, 1 Si at 2.51 Å, 1 Y at 3.06 Å
Volume 510.0 Å³ per formula unit, formation energy -0.073 eV/atom

* * *

## Mg6YFeO8 polymorphs (±2 kcal/mol)

A) P4/mmm, 165.6 Å³ per formula unit, relative energy 23.6 kcal/mol; a = 4.330 Å, c = 8.836 Å
   Y: 6 O at 2.16–2.18 Å
   Mg: 6 O at 2.01–2.41 Å
   Fe: 6 O at 2.16–2.24 Å
   O: 4 to 6 Mg at 2.01–2.41 Å, 0 to 2 Y at 2.16–2.18 Å, 0 to 2 Fe at 2.16–2.24 Å
B) P4/mmm, 162.3 Å³ per formula unit, relative energy 0.0 kcal/mol; a = 4.324 Å, c = 8.677 Å
   Y: 6 O at 2.16–2.27 Å
   Mg: 6 O at 2.03–2.27 Å
   Fe: 6 O at 2.16–2.30 Å
   O: 2 to 6 Mg at 2.03–2.27 Å, 0 to 2 Y at 2.16–2.27 Å, 0 to 2 Fe at 2.16–2.30 Å